## Relaxed crystal structures (calculated, machine-learned potential, ±0.05 eV/atom)

PbCN2
Space group Pnma (No. 62), 16 atoms in the conventional cell
Cell: a = 5.536 Å, b = 3.853 Å, c = 11.529 Å
Pb ×4 at 0.8950 0.7500 0.6370; neighbours 5 N at 2.32–2.59 Å
C ×4 at 0.6211 0.7500 0.4024; neighbours 2 N at 1.21–1.26 Å
N ×4 at 0.6645 0.2500 0.9379; neighbours 1 C at 1.26 Å, 3 Pb at 2.32–2.59 Å
N ×4 at 0.0820 0.2500 0.8640; neighbours 1 C at 1.21 Å, 2 Pb at 2.59 Å
Volume 61.5 Å³ per formula unit, formation energy 0.268 eV/atom

PbC8N6
Space group P2_1 (No. 4), 30 atoms in the conventional cell
Cell: a = 5.436 Å, b = 11.340 Å, c = 7.949 Å, β = 92.99 °
Pb ×2 at 0.0072 0.5210 0.2241; neighbours 6 N at 2.45–2.77 Å
C ×2 at 0.3872 0.2807 0.6986; neighbours 1 N at 1.16 Å, 1 C at 1.40 Å
C ×2 at 0.3862 0.2605 0.2566; neighbours 1 N at 1.16 Å, 1 C at 1.40 Å
C ×2 at 0.6155 0.3384 0.7151; neighbours 3 C at 1.40 Å
C ×2 at 0.5249 0.1568 0.2467; neighbours 3 C at 1.40 Å
C ×2 at 0.7408 0.3482 0.8729; neighbours 1 N at 1.16 Å, 1 C at 1.40 Å
C ×2 at 0.5583 0.1069 0.0884; neighbours 1 N at 1.17 Å, 1 C at 1.40 Å
C ×2 at 0.6418 0.1102 0.3930; neighbours 1 N at 1.16 Å, 1 C at 1.40 Å
C ×2 at 0.2765 0.8828 0.4273; neighbours 1 N at 1.16 Å, 1 C at 1.40 Å
N ×2 at 0.8449 0.3560 0.0042; neighbours 1 C at 1.16 Å, 1 Pb at 2.68 Å
N ×2 at 0.5802 0.0675 0.9545; neighbours 1 C at 1.17 Å, 1 Pb at 2.77 Å
N ×2 at 0.7352 0.0729 0.5165; neighbours 1 C at 1.16 Å, 1 Pb at 2.50 Å
N ×2 at 0.1900 0.9202 0.5467; neighbours 1 C at 1.16 Å, 1 Pb at 2.45 Å
N ×2 at 0.1983 0.2323 0.6842; neighbours 1 C at 1.16 Å, 1 Pb at 2.76 Å
N ×2 at 0.2714 0.3462 0.2649; neighbours 1 C at 1.16 Å, 1 Pb at 2.46 Å
Volume 244.6 Å³ per formula unit, formation energy 0.504 eV/atom

PdCN2
Space group C2/m (No. 12), 8 atoms in the conventional cell
Cell: a = 6.392 Å, b = 3.036 Å, c = 5.012 Å, β = 101.69 °
Pd ×2 at 0.5000 0.5000 0.0000; neighbours 4 N at 2.05 Å
C ×2 at 0.0000 0.5000 0.5000; neighbours 2 N at 1.23 Å
N ×4 at 0.9456 0.5000 0.7207; neighbours 1 C at 1.23 Å, 2 Pd at 2.05 Å
Volume 47.6 Å³ per formula unit, formation energy 0.546 eV/atom

PdC8N6
Space group C2/m (No. 12), 30 atoms in the conventional cell
Cell: a = 16.408 Å, b = 7.003 Å, c = 3.804 Å, β = 101.38 °
Pd ×2 at 0.0000 0.0000 0.5000; neighbours 4 N at 1.96 Å
C ×4 at 0.8536 0.5000 0.7791; neighbours 3 C at 1.39–1.41 Å
C ×4 at 0.7757 0.5000 0.8837; neighbours 1 N at 1.16 Å, 1 C at 1.41 Å
C ×8 at 0.8924 0.6677 0.7024; neighbours 1 N at 1.16 Å, 1 C at 1.39 Å
N ×4 at 0.7121 0.5000 0.9738; neighbours 1 C at 1.16 Å
N ×8 at 0.9293 0.7982 0.6322; neighbours 1 C at 1.16 Å, 1 Pd at 1.96 Å
Volume 214.3 Å³ per formula unit, formation energy 0.573 eV/atom

PdC2N2
Space group P2_1/c (No. 14), 10 atoms in the conventional cell
Cell: a = 3.546 Å, b = 7.231 Å, c = 7.207 Å, β = 113.59 °
Pd ×2 at 0.0000 0.5000 0.5000; neighbours 2 N at 1.96 Å, 2 C at 1.99 Å
C ×4 at 0.9974 0.6940 0.6946; neighbours 1 N at 1.16 Å, 1 Pd at 1.99 Å
N ×4 at 0.9957 0.8075 0.8072; neighbours 1 C at 1.16 Å, 1 Pd at 1.96 Å
Volume 84.7 Å³ per formula unit, formation energy 0.419 eV/atom

PdC2N4
Space group P1 (No. 1), 28 atoms in the conventional cell
Cell: a = 4.991 Å, b = 7.176 Å, c = 14.164 Å, α = 91.13 °, β = 92.84 °, γ = 104.31 °
Pd ×1 at 0.1313 0.3041 0.9642; neighbours 2 C at 1.92 Å, 2 N at 2.10–2.14 Å
Pd ×1 at 0.6488 0.8126 0.5346; neighbours 2 C at 1.92 Å, 2 N at 2.09–2.14 Å
Pd ×1 at 0.8622 0.6939 0.0359; neighbours 2 C at 1.92 Å, 2 N at 2.10–2.14 Å
Pd ×1 at 0.3575 0.1895 0.4653; neighbours 2 C at 1.92 Å, 2 N at 2.09–2.14 Å
C ×1 at 0.8721 0.1618 0.0494; neighbours 1 N at 1.16 Å, 1 Pd at 1.93 Å
C ×1 at 0.3661 0.6574 0.4485; neighbours 1 N at 1.16 Å, 1 Pd at 1.93 Å
C ×1 at 0.1213 0.8363 0.9507; neighbours 1 N at 1.16 Å, 1 Pd at 1.93 Å
C ×1 at 0.6404 0.3443 0.5514; neighbours 1 N at 1.16 Å, 1 Pd at 1.93 Å
C ×1 at 0.3602 0.4258 0.0718; neighbours 1 N at 1.17 Å, 1 Pd at 1.92 Å
C ×1 at 0.8478 0.9166 0.4276; neighbours 1 N at 1.17 Å, 1 Pd at 1.92 Å
C ×1 at 0.6332 0.5722 0.9283; neighbours 1 N at 1.17 Å, 1 Pd at 1.92 Å
C ×1 at 0.1584 0.0855 0.5724; neighbours 1 N at 1.17 Å, 1 Pd at 1.92 Å
N ×1 at 0.2702 0.9320 0.9002; neighbours 1 C at 1.16 Å
N ×1 at 0.8038 0.4464 0.6027; neighbours 1 C at 1.16 Å
N ×1 at 0.7232 0.0663 0.0999; neighbours 1 C at 1.16 Å
N ×1 at 0.2027 0.5551 0.3974; neighbours 1 C at 1.16 Å
N ×1 at 0.8757 0.1941 0.8436; neighbours 1 N at 1.10 Å, 1 Pd at 2.10 Å
N ×1 at 0.4270 0.7198 0.6537; neighbours 1 N at 1.10 Å, 1 Pd at 2.09 Å
N ×1 at 0.1183 0.8039 0.1563; neighbours 1 N at 1.10 Å, 1 Pd at 2.10 Å
N ×1 at 0.5793 0.2821 0.3462; neighbours 1 N at 1.10 Å, 1 Pd at 2.09 Å
N ×1 at 0.7016 0.3268 0.2847; neighbours 1 N at 1.10 Å
N ×1 at 0.2575 0.8572 0.2185; neighbours 1 N at 1.10 Å
N ×1 at 0.3044 0.6753 0.7151; neighbours 1 N at 1.10 Å
N ×1 at 0.7377 0.1406 0.7812; neighbours 1 N at 1.10 Å
N ×1 at 0.5411 0.5291 0.1167; neighbours 1 C at 1.17 Å, 1 Pd at 2.14 Å
N ×1 at 0.0154 0.0118 0.3824; neighbours 1 C at 1.17 Å, 1 Pd at 2.14 Å
N ×1 at 0.4524 0.4688 0.8834; neighbours 1 C at 1.17 Å, 1 Pd at 2.14 Å
N ×1 at 0.9907 0.9905 0.6176; neighbours 1 C at 1.17 Å, 1 Pd at 2.14 Å
Volume 122.7 Å³ per formula unit, formation energy 0.484 eV/atom

Tl2PdC4N4
Space group P2_1/c (No. 14), 22 atoms in the conventional cell
Cell: a = 6.285 Å, b = 7.263 Å, c = 9.959 Å, β = 112.82 °
Tl ×4 at 0.1915 0.3453 0.9188; neighbours 5 N at 2.78–3.06 Å
Pd ×2 at 0.5000 0.0000 0.0000; neighbours 4 C at 1.99 Å
C ×4 at 0.2296 0.8313 0.9363; neighbours 1 N at 1.17 Å, 1 Pd at 1.99 Å
C ×4 at 0.5058 0.9991 0.2014; neighbours 1 N at 1.17 Å, 1 Pd at 1.99 Å
N ×4 at 0.0727 0.7305 0.8980; neighbours 1 C at 1.17 Å, 3 Tl at 2.88–3.06 Å
N ×4 at 0.5097 0.9976 0.3193; neighbours 1 C at 1.17 Å, 2 Tl at 2.78 Å
Volume 209.5 Å³ per formula unit, formation energy 0.296 eV/atom

PrC6N9
Space group Cmcm (No. 63), 64 atoms in the conventional cell
Cell: a = 7.950 Å, b = 11.358 Å, c = 10.062 Å
Pr ×4 at 0.0000 0.7892 0.7500; neighbours 9 N at 2.54–2.74 Å
C ×16 at 0.8591 0.6442 0.4543; neighbours 2 N at 1.16–1.31 Å
C ×8 at 0.8601 0.9142 0.2500; neighbours 2 N at 1.16–1.31 Å
N ×8 at 0.0000 0.3386 0.0193; neighbours 2 C at 1.31 Å, 1 Pr at 2.74 Å
N ×16 at 0.2280 0.1329 0.4042; neighbours 1 C at 1.16 Å, 1 Pr at 2.54 Å
N ×8 at 0.2680 0.1354 0.7500; neighbours 1 C at 1.16 Å, 1 Pr at 2.54 Å
N ×4 at 0.0000 0.0247 0.7500; neighbours 2 C at 1.31 Å, 1 Pr at 2.68 Å
Volume 227.2 Å³ per formula unit, formation energy 0.050 eV/atom

---

PtC8N6
Space group Cm (No. 8), 90 atoms in the conventional cell
Cell: a = 10.126 Å, b = 27.458 Å, c = 5.994 Å, β = 121.00 °
Pt ×2 at 0.5635 0.5000 0.2204; neighbours 4 N at 1.94 Å
Pt ×4 at 0.9469 0.3403 0.8512; neighbours 4 N at 1.94–1.98 Å
C ×2 at 0.3790 0.0000 0.8983; neighbours 3 C at 1.40 Å
C ×4 at 0.8161 0.1843 0.6647; neighbours 3 C at 1.39–1.41 Å
C ×2 at 0.2792 0.0000 0.9949; neighbours 1 N at 1.15 Å, 1 C at 1.40 Å
C ×4 at 0.8836 0.1477 0.5905; neighbours 1 N at 1.16 Å, 1 C at 1.41 Å
C ×4 at 0.9259 0.4535 0.8691; neighbours 1 N at 1.16 Å, 1 C at 1.40 Å
C ×4 at 0.8769 0.2310 0.7349; neighbours 1 N at 1.16 Å, 1 C at 1.39 Å
C ×4 at 0.1957 0.3267 0.7047; neighbours 1 N at 1.15 Å, 1 C at 1.39 Å
C ×4 at 0.1510 0.1583 0.2105; neighbours 3 C at 1.39–1.41 Å
C ×2 at 0.2194 0.5000 0.4773; neighbours 3 C at 1.38–1.41 Å
C ×4 at 0.1054 0.1109 0.2192; neighbours 1 N at 1.15 Å, 1 C at 1.39 Å
C ×2 at 0.3344 0.5000 0.4177; neighbours 1 N at 1.16 Å, 1 C at 1.38 Å
C ×4 at 0.1019 0.1973 0.3040; neighbours 1 N at 1.16 Å, 1 C at 1.41 Å
C ×4 at 0.1436 0.4568 0.4763; neighbours 1 N at 1.16 Å, 1 C at 1.41 Å
C ×4 at 0.7385 0.3374 0.0922; neighbours 1 N at 1.16 Å, 1 C at 1.40 Å
N ×2 at 0.1971 0.0000 0.0748; neighbours 1 C at 1.15 Å, 1 Pt at 1.95 Å
N ×4 at 0.9409 0.1167 0.5375; neighbours 1 C at 1.16 Å
N ×4 at 0.9487 0.4123 0.8650; neighbours 1 C at 1.16 Å, 1 Pt at 1.98 Å
N ×4 at 0.9231 0.2699 0.8084; neighbours 1 C at 1.16 Å, 1 Pt at 1.95 Å
N ×4 at 0.0979 0.3354 0.7439; neighbours 1 C at 1.15 Å, 1 Pt at 1.94 Å
N ×4 at 0.0718 0.0707 0.2163; neighbours 1 C at 1.15 Å, 1 Pt at 1.94 Å
N ×2 at 0.4302 0.5000 0.3661; neighbours 1 C at 1.16 Å, 1 Pt at 1.95 Å
N ×4 at 0.0570 0.2277 0.3828; neighbours 1 C at 1.16 Å
N ×4 at 0.0659 0.4246 0.4653; neighbours 1 C at 1.16 Å
N ×4 at 0.8076 0.3392 0.9875; neighbours 1 C at 1.16 Å, 1 Pt at 1.96 Å
Volume 238.1 Å³ per formula unit, formation energy 0.596 eV/atom

Rb2PtC4N4
Space group Imma (No. 74), 44 atoms in the conventional cell
Cell: a = 7.244 Å, b = 11.125 Å, c = 11.130 Å
Rb ×4 at 0.0000 0.0000 0.5000; neighbours 8 N at 3.23–3.34 Å
Rb ×4 at 0.5000 0.7500 0.2756; neighbours 8 N at 2.94–3.15 Å
Pt ×4 at 0.7500 0.2500 0.2500; neighbours 4 C at 1.98 Å
C ×8 at 0.7611 0.2500 0.4280; neighbours 1 N at 1.17 Å, 1 Pt at 1.98 Å
C ×8 at 0.2500 0.5716 0.7500; neighbours 1 N at 1.17 Å, 1 Pt at 1.98 Å
N ×8 at 0.7781 0.2500 0.5322; neighbours 1 C at 1.17 Å, 4 Rb at 2.94–3.23 Å
N ×8 at 0.2500 0.4668 0.7500; neighbours 1 C at 1.17 Å, 4 Rb at 3.03–3.34 Å
Volume 224.2 Å³ per formula unit, formation energy -0.236 eV/atom

PtC2N4S2
Space group P2_1/c (No. 14), 36 atoms in the conventional cell
Cell: a = 7.985 Å, b = 8.661 Å, c = 11.472 Å, β = 118.01 °
Pt ×4 at 0.8137 0.9074 0.8076; neighbours 2 N at 1.72–1.97 Å, 2 S at 2.29–2.32 Å
C ×4 at 0.3705 0.8673 0.6216; neighbours 1 N at 1.16 Å, 1 S at 1.74 Å
C ×4 at 0.1995 0.9687 0.8059; neighbours 1 N at 1.17 Å, 1 S at 1.68 Å
S ×4 at 0.5302 0.0200 0.6683; neighbours 1 N at 1.66 Å, 1 C at 1.74 Å, 1 Pt at 2.29 Å
S ×4 at 0.0585 0.8134 0.7724; neighbours 1 C at 1.68 Å, 1 Pt at 2.32 Å
N ×4 at 0.2643 0.7651 0.5923; neighbours 1 C at 1.16 Å
N ×4 at 0.3066 0.0687 0.8226; neighbours 1 C at 1.17 Å
N ×4 at 0.8694 0.8623 0.9682; neighbours 1 Pt at 1.72 Å
N ×4 at 0.6879 0.9666 0.6202; neighbours 1 S at 1.66 Å, 1 Pt at 1.97 Å
Volume 175.1 Å³ per formula unit, formation energy 1.142 eV/atom

Tl2PtC4N4
Space group P2_1/c (No. 14), 22 atoms in the conventional cell
Cell: a = 6.328 Å, b = 7.228 Å, c = 9.936 Å, β = 112.62 °
Tl ×4 at 0.6923 0.6569 0.4202; neighbours 5 N at 2.79–3.03 Å
Pt ×2 at 0.0000 0.0000 0.5000; neighbours 4 C at 1.99 Å
C ×4 at 0.2723 0.6648 0.0646; neighbours 1 N at 1.17 Å, 1 Pt at 1.99 Å
C ×4 at 0.0048 0.0001 0.7015; neighbours 1 N at 1.17 Å, 1 Pt at 1.99 Å
N ×4 at 0.0083 0.0006 0.8196; neighbours 1 C at 1.17 Å, 2 Tl at 2.79 Å
N ×4 at 0.4320 0.7619 0.1042; neighbours 1 C at 1.17 Å, 3 Tl at 2.95–3.03 Å
Volume 209.7 Å³ per formula unit, formation energy 0.229 eV/atom

ZnPtC6N6
Space group Fm-3m (No. 225), 56 atoms in the conventional cell
Cell: a = 10.577 Å
Zn ×4 at 0.5000 0.0000 0.0000; neighbours 6 N at 2.13 Å
Pt ×4 at 0.0000 0.0000 0.0000; neighbours 6 C at 2.01 Å
C ×24 at 0.1896 0.0000 0.0000; neighbours 1 N at 1.15 Å, 1 Pt at 2.01 Å
N ×24 at 0.7987 0.5000 0.0000; neighbours 1 C at 1.15 Å, 1 Zn at 2.13 Å
Volume 295.8 Å³ per formula unit, formation energy 0.302 eV/atom

ZnPtC4N4
Space group P4_2/mcm (No. 132), 20 atoms in the conventional cell
Cell: a = 5.345 Å, c = 13.588 Å
Zn ×2 at 0.0000 0.0000 0.7500; neighbours 4 N at 1.96 Å
Pt ×2 at 0.5000 0.5000 0.0000; neighbours 4 C at 1.98 Å
C ×8 at 0.3153 0.3153 0.8972; neighbours 1 N at 1.16 Å, 1 Pt at 1.98 Å
N ×8 at 0.2064 0.2064 0.8373; neighbours 1 C at 1.16 Å, 1 Zn at 1.96 Å
Volume 194.1 Å³ per formula unit, formation energy 0.128 eV/atom